## Relaxed crystal structures (calculated, ±1.5 kcal/mol per atom)

### ThAs
Space group Fm-3m (No. 225), 8 atoms in the conventional cell
Cell: a = 5.954 Å
Th ×4 at 0.0000 0.5000 0.0000
As ×4 at 0.5000 0.0000 0.5000
Volume 52.8 Å³ per formula unit, formation energy -74 kcal/mol

---

### Mg6NiNbO8
Space group P4/mmm (No. 123), 16 atoms in the conventional cell
Cell: a = 4.187 Å, c = 8.945 Å
Mg ×1 at 0.0000 0.0000 0.0000
Mg ×1 at 0.0000 0.0000 0.5000
Mg ×4 at 0.0000 0.5000 0.7683
Nb ×1 at 0.5000 0.5000 0.5000
Ni ×1 at 0.5000 0.5000 0.0000
O ×2 at 0.5000 0.5000 0.7349
O ×2 at 0.0000 0.0000 0.7505
O ×2 at 0.0000 0.5000 0.0000
O ×2 at 0.0000 0.5000 0.5000
Volume 156.8 Å³ per formula unit, formation energy -951 kcal/mol

---

### V2Mn3Si3
Space group P6_3/mcm (No. 193), 16 atoms in the conventional cell
Cell: a = 7.092 Å, c = 4.891 Å
Mn ×6 at 0.7540 0.0000 0.7500
V ×4 at 0.3333 0.6667 0.0000
Si ×6 at 0.3933 0.0000 0.7500
Volume 106.5 Å³ per formula unit, formation energy -68 kcal/mol

---

### ScN
Space group Fm-3m (No. 225), 8 atoms in the conventional cell
Cell: a = 4.487 Å
Sc ×4 at 0.5000 0.5000 0.5000
N ×4 at 0.0000 0.0000 0.0000
Volume 22.6 Å³ per formula unit, formation energy -99 kcal/mol

---

### KFeSe2
Space group C2/c (No. 15), 16 atoms in the conventional cell
Cell: a = 7.283 Å, b = 11.528 Å, c = 5.635 Å, β = 113.88 °
K ×4 at 0.0000 0.6385 0.2500
Fe ×4 at 0.0000 0.0046 0.2500
Se ×8 at 0.2961 0.6149 0.8863
Volume 108.1 Å³ per formula unit, formation energy -77 kcal/mol

---

### Mg5Si9
Space group P1 (No. 1), 28 atoms in the conventional cell
Cell: a = 5.397 Å, b = 6.479 Å, c = 15.488 Å, α = 85.29 °, β = 82.00 °, γ = 78.23 °
Mg ×1 at 0.0090 0.5473 0.3492
Mg ×1 at 0.7438 0.0120 0.6285
Mg ×1 at 0.8329 0.0917 0.4082
Mg ×1 at 0.2666 0.7032 0.6173
Mg ×1 at 0.4495 0.7561 0.4216
Mg ×1 at 0.2252 0.3048 0.5231
Mg ×1 at 0.5043 0.5572 0.9359
Mg ×1 at 0.7797 0.3162 0.1407
Mg ×1 at 0.9818 0.8148 0.8135
Mg ×1 at 0.4072 0.0811 0.0110
Si ×1 at 0.1199 0.3778 0.8740
Si ×1 at 0.2614 0.4385 0.1030
Si ×1 at 0.2039 0.0717 0.6820
Si ×1 at 0.9642 0.9140 0.2484
Si ×1 at 0.5280 0.1826 0.8152
Si ×1 at 0.2697 0.1394 0.2080
Si ×1 at 0.6359 0.4539 0.7092
Si ×1 at 0.3529 0.6687 0.1985
Si ×1 at 0.4922 0.8235 0.7771
Si ×1 at 0.3400 0.1710 0.3543
Si ×1 at 0.6580 0.8946 0.1558
Si ×1 at 0.9629 0.9308 0.0265
Si ×1 at 0.0652 0.4270 0.7237
Si ×1 at 0.5746 0.4507 0.3054
Si ×1 at 0.8358 0.1553 0.9093
Si ×1 at 0.9434 0.5793 0.0040
Si ×1 at 0.9067 0.7159 0.5065
Si ×1 at 0.6851 0.4207 0.5503
Volume 262.1 Å³ per formula unit, formation energy 48 kcal/mol

---

### NbVO4
Space group Pca2_1 (No. 29), 24 atoms in the conventional cell
Cell: a = 11.660 Å, b = 4.500 Å, c = 4.875 Å
Nb ×4 at 0.0775 0.2481 0.7436
V ×4 at 0.8160 0.2516 0.7482
O ×4 at 0.9430 0.0179 0.9302
O ×4 at 0.8109 0.0062 0.4154
O ×4 at 0.4404 0.5208 0.5796
O ×4 at 0.3131 0.5042 0.0830
Volume 64.0 Å³ per formula unit, formation energy -379 kcal/mol

---

### C
Space group R-3m (No. 166), 180 atoms in the conventional cell
Cell: a = 9.151 Å, c = 24.406 Å
C ×36 at 0.0021 0.1566 0.8721
C ×18 at 0.5593 0.1186 0.6903
C ×36 at 0.7945 0.0336 0.6780
C ×36 at 0.9837 0.7091 0.9049
C ×36 at 0.0600 0.2744 0.7310
C ×18 at 0.8101 0.6203 0.9263
Volume 9.8 Å³ per formula unit, formation energy 10 kcal/mol


## Relaxed crystal structures (±0.05 eV/atom)

### Cu3P4O14
Space group P-1 (No. 2), 21 atoms in the conventional cell
Cell: a = 4.746 Å, b = 7.135 Å, c = 8.215 Å, α = 66.95 °, β = 77.52 °, γ = 70.90 °
Cu ×2 at 0.0326 0.1525 0.5723; neighbours 5 O at 1.89–2.29 Å
Cu ×1 at 0.0000 0.0000 0.0000; neighbours 6 O at 1.93–2.42 Å
P ×2 at 0.3572 0.4775 0.3048; neighbours 4 O at 1.50–1.57 Å
P ×2 at 0.3576 0.1516 0.1871; neighbours 4 O at 1.48–1.63 Å
O ×2 at 0.2893 0.3311 0.4927; neighbours 1 P at 1.52 Å, 1 Cu at 1.89 Å
O ×2 at 0.1977 0.0485 0.3719; neighbours 1 P at 1.55 Å, 2 Cu at 1.94–1.97 Å
O ×2 at 0.6961 0.4183 0.3162; neighbours 1 P at 1.54 Å
O ×2 at 0.2920 0.3977 0.1670; neighbours 2 P at 1.57–1.63 Å
O ×2 at 0.2235 0.1612 0.0359; neighbours 1 P at 1.48 Å, 1 Cu at 1.93 Å
O ×2 at 0.8020 0.2920 0.7416; neighbours 1 P at 1.50 Å, 2 Cu at 1.96–2.42 Å
O ×2 at 0.6922 0.0574 0.1911; neighbours 1 P at 1.51 Å, 2 Cu at 1.97–2.29 Å
Volume 240.7 Å³ per formula unit, formation energy −1.777 eV/atom

### CrNiSi
Space group Pnma (No. 62), 12 atoms in the conventional cell
Cell: a = 5.777 Å, b = 3.614 Å, c = 6.850 Å
Cr ×4 at 0.0256 0.2500 0.6779; neighbours 5 Si at 2.47–2.57 Å, 6 Ni at 2.71–2.74 Å, 4 Cr at 3.05 Å
Si ×4 at 0.2603 0.2500 0.3746; neighbours 4 Ni at 2.25–2.28 Å, 5 Cr at 2.47–2.57 Å
Ni ×4 at 0.1471 0.2500 0.0596; neighbours 4 Si at 2.25–2.28 Å, 2 Ni at 2.61 Å, 6 Cr at 2.71–2.74 Å
Volume 35.8 Å³ per formula unit, formation energy −0.356 eV/atom

### NdMn3V4O12
Space group Im-3 (No. 204), 40 atoms in the conventional cell
Cell: a = 7.435 Å
Nd ×2 at 0.0000 0.0000 0.0000; neighbours 12 O at 2.59 Å
Mn ×6 at 0.0000 0.5000 0.0000; neighbours 4 O at 2.09 Å
V ×8 at 0.2500 0.2500 0.7500; neighbours 6 O at 1.94 Å
O ×24 at 0.8106 0.0000 0.2930; neighbours 2 V at 1.94 Å, 1 Mn at 2.09 Å, 1 Nd at 2.59 Å
Volume 205.5 Å³ per formula unit, formation energy −2.574 eV/atom
Same arrangement of atoms: Cu3SmFe4O12, MgCu3Ge4O12, CaCu3Ni4O12, CaMn3V4O12

### MoWSe2S2
Space group P3m1 (No. 156), 12 atoms in the conventional cell
Cell: a = 3.210 Å, c = 34.446 Å
Mo ×1 at 0.0000 0.0000 0.0978; neighbours 6 S at 2.41 Å
Mo ×1 at 0.0000 0.0000 0.4701; neighbours 6 Se at 2.51 Å
W ×1 at 0.3333 0.6667 0.2811; neighbours 6 Se at 2.51 Å
W ×1 at 0.3333 0.6667 0.6539; neighbours 6 S at 2.42 Å
Se ×1 at 0.0000 0.0000 0.3304; neighbours 3 W at 2.51 Å
Se ×1 at 0.3333 0.6667 0.4211; neighbours 3 Mo at 2.51 Å
Se ×1 at 0.3333 0.6667 0.5191; neighbours 3 Mo at 2.51 Å
Se ×1 at 0.0000 0.0000 0.2319; neighbours 3 W at 2.51 Å
S ×1 at 0.0000 0.0000 0.6988; neighbours 3 W at 2.42 Å
S ×1 at 0.3333 0.6667 0.0530; neighbours 3 Mo at 2.41 Å
S ×1 at 0.3333 0.6667 0.1426; neighbours 3 Mo at 2.41 Å
S ×1 at 0.0000 0.0000 0.6089; neighbours 3 W at 2.42 Å
Volume 153.7 Å³ per formula unit, formation energy −0.783 eV/atom

### Mg14CdBiO16
Space group Pm (No. 6), 32 atoms in the conventional cell
Cell: a = 8.320 Å, b = 4.087 Å, c = 10.235 Å, β = 91.97 °
Mg ×1 at 0.0003 0.5000 0.4826; neighbours 6 O at 2.00–2.57 Å
Mg ×1 at 0.5089 0.5000 0.4871; neighbours 6 O at 2.03–2.16 Å
Mg ×1 at 0.2292 0.0000 0.0886; neighbours 5 O at 1.98–2.18 Å
Mg ×1 at 0.7488 0.0000 0.0418; neighbours 5 O at 2.03–2.23 Å
Mg ×1 at 0.2522 0.0000 0.4880; neighbours 6 O at 2.04–2.13 Å
Mg ×1 at 0.7567 0.0000 0.5068; neighbours 5 O at 2.04–2.07 Å
Mg ×1 at 0.0138 0.0000 0.7002; neighbours 5 O at 2.06–2.10 Å
Mg ×1 at 0.5111 0.0000 0.6860; neighbours 5 O at 2.03–2.09 Å
Mg ×1 at 0.9887 0.0000 0.2645; neighbours 6 O at 2.03–2.40 Å
Mg ×1 at 0.5013 0.0000 0.2730; neighbours 6 O at 2.05–2.21 Å
Mg ×1 at 0.2657 0.5000 0.6948; neighbours 5 O at 2.04–2.12 Å
Mg ×1 at 0.7565 0.5000 0.7414; neighbours 5 O at 2.06–2.20 Å
Mg ×1 at 0.2455 0.5000 0.2839; neighbours 6 O at 2.04–2.12 Å
Mg ×1 at 0.7452 0.5000 0.2867; neighbours 5 O at 2.05–2.08 Å
Cd ×1 at 0.0085 0.5000 0.9620; neighbours 5 O at 2.21–2.34 Å
Bi ×1 at 0.4560 0.5000 0.9673; neighbours 5 O at 2.21–2.87 Å
O ×1 at 0.0170 0.5000 0.7340; neighbours 5 Mg at 2.07–2.57 Å, 1 Cd at 2.34 Å
O ×1 at 0.5146 0.5000 0.6922; neighbours 5 Mg at 2.04–2.10 Å, 1 Bi at 2.87 Å
O ×1 at 0.9913 0.5000 0.2869; neighbours 5 Mg at 2.00–2.12 Å
O ×1 at 0.4992 0.5000 0.2886; neighbours 5 Mg at 2.03–2.11 Å
O ×1 at 0.2633 0.0000 0.6947; neighbours 5 Mg at 2.04–2.11 Å
O ×1 at 0.7621 0.0000 0.7094; neighbours 5 Mg at 2.07–2.10 Å
O ×1 at 0.2438 0.0000 0.2818; neighbours 6 Mg at 1.98–2.15 Å
O ×1 at 0.7454 0.0000 0.2478; neighbours 5 Mg at 2.03–2.11 Å
O ×1 at 0.9926 0.0000 0.0509; neighbours 3 Mg at 1.99–2.19 Å, 2 Cd at 2.24 Å
O ×1 at 0.4871 0.0000 0.0573; neighbours 3 Mg at 2.18–2.21 Å, 2 Bi at 2.25 Å
O ×1 at 0.0011 0.0000 0.4988; neighbours 6 Mg at 2.04–2.40 Å
O ×1 at 0.5084 0.0000 0.4872; neighbours 6 Mg at 2.03–2.19 Å
O ×1 at 0.2352 0.5000 0.0819; neighbours 3 Mg at 2.05–2.07 Å, 1 Bi at 2.21 Å, 1 Cd at 2.21 Å
O ×1 at 0.7431 0.5000 0.9554; neighbours 3 Mg at 2.20–2.23 Å, 1 Cd at 2.21 Å, 1 Bi at 2.40 Å
O ×1 at 0.2500 0.5000 0.4911; neighbours 6 Mg at 2.04–2.16 Å
O ×1 at 0.7575 0.5000 0.4872; neighbours 5 Mg at 2.02–2.07 Å
Volume 347.8 Å³ per formula unit, formation energy −2.690 eV/atom

### Cs2Na3TlO4
Space group P2_1/c (No. 14), 40 atoms in the conventional cell
Cell: a = 6.369 Å, b = 10.062 Å, c = 12.543 Å, β = 110.96 °
Cs ×4 at 0.2852 0.7285 0.3933; neighbours 8 O at 2.96–3.89 Å
Cs ×4 at 0.7188 0.0016 0.8649; neighbours 8 O at 3.09–4.03 Å
Na ×4 at 0.6123 0.7447 0.1988; neighbours 4 O at 2.25–2.41 Å
Na ×4 at 0.9109 0.9743 0.2941; neighbours 4 O at 2.29–2.49 Å
Na ×4 at 0.3617 0.9920 0.5688; neighbours 4 O at 2.28–2.37 Å
Tl ×4 at 0.0994 0.2792 0.9364; neighbours 4 O at 2.15–2.20 Å
O ×4 at 0.2212 0.3086 0.1184; neighbours 1 Tl at 2.15 Å, 3 Na at 2.25–2.37 Å, 4 Cs at 3.14–4.03 Å
O ×4 at 0.2262 0.0958 0.8930; neighbours 1 Tl at 2.16 Å, 2 Na at 2.30–2.41 Å, 5 Cs at 3.09–3.56 Å
O ×4 at 0.7503 0.3204 0.8454; neighbours 1 Tl at 2.15 Å, 3 Na at 2.27–2.49 Å, 4 Cs at 2.96–3.68 Å
O ×4 at 0.2651 0.0595 0.3771; neighbours 1 Tl at 2.20 Å, 4 Na at 2.29–2.36 Å, 3 Cs at 3.13–3.89 Å
Volume 187.7 Å³ per formula unit, formation energy −1.384 eV/atom